Mixtures of solids and their lowest-energy products at 0 K (computed)

HoF3 + NdF3: no products of lower energy found
NiBr2 + FeBr2: no products of lower energy found
EuS + Gd: no products of lower energy found

SnSe + H2Se ⟶ H2 + SnSe2
Formation energies (eV): SnSe -0.99; H2Se 0.01; H2 0.00; SnSe2 -1.30.
ΔE = 1×(0.00) + 1×(-1.30) − 1×(-0.99) − 1×(0.01) = -0.32 ± 0.3 eV

K2Se + 2 Cs ⟶ 2 K + Cs2Se
Formation energies (eV): K2Se -3.842; Cs 0.000; K 0.000; Cs2Se -3.876.
ΔE = 2×(0.000) + 1×(-3.876) − 1×(-3.842) − 2×(0.000) ≈ -0.03 ± 0.19 eV

MoS2 + Ag: no products of lower energy found

MoO2 + H2O: no products of lower energy found

SbF3 + Bi: no products of lower energy found

Sm2Se3 + Nd2Se3: no products of lower energy found

8 GeS + 4 Pu ⟶ 7 Ge + GeS2 + 2 Pu2S3
Formation energies (eV): GeS -0.611; Pu 0.000; Ge 0.000; GeS2 -1.322; Pu2S3 -10.869.
ΔE = 7×(0.000) + 1×(-1.322) + 2×(-10.869) − 8×(-0.611) − 4×(0.000) ≈ -18.17 ± 1.7 eV

Ho2S3 + Tc: no products of lower energy found

Cr2Te3 + BaTe: no products of lower energy found

3 PbCl4 + 4 Ho ⟶ 3 Pb + 4 HoCl3
Formation energies (kJ/mol): PbCl4 −346.2; Ho 0.0; Pb 0.0; HoCl3 −967.5.
ΔE = 3×(0.0) + 4×(−967.5) − 3×(−346.2) − 4×(0.0) ≈ −2831 ± 40 kJ/mol